Crystal structure (computed, ±3 kJ/mol per atom)

### MgNb2V2O8
Space group C2/m (No. 12), 26 atoms in the conventional cell
Cell: a = 9.280 Å, b = 6.151 Å, c = 6.682 Å, β = 133.10 °
Mg ×2; neighbours 6 O at 1.95–2.05 Å
Nb ×4; neighbours 7 O at 1.89–2.85 Å
V ×4; neighbours 6 O at 2.06–2.14 Å
O ×4; neighbours 2 Nb at 1.89–2.85 Å, 2 V at 2.06 Å
O ×8; neighbours 2 Nb at 1.94–2.20 Å, 1 Mg at 2.05 Å, 1 V at 2.14 Å
O ×4; neighbours 1 Mg at 1.95 Å, 1 Nb at 2.05 Å, 2 V at 2.11 Å
Volume 139.3 Å³ per formula unit, formation energy -3300 kJ/mol


Polymorphs of MgNb4VO12 (±7 meV/atom)

a) P1, 216.2 Å³ per formula unit, relative energy 16 meV/atom
   Mg: 6 O at 2.02–2.19 Å
   Nb: 6 O at 1.80–2.25 Å, 0 to 1 V at 2.89 Å
   V: 6 O at 2.07–2.12 Å, 1 Nb at 2.89 Å
   O: 2 Nb at 1.80–2.25 Å, 0 to 1 V at 2.07–2.12 Å, 0 to 1 Mg at 2.02–2.19 Å
b) P1, 213.7 Å³ per formula unit, relative energy 0 meV/atom
   Mg: 6 O at 1.98–2.22 Å
   Nb: 6 O at 1.79–2.29 Å, 0 to 1 V at 2.90 Å
   V: 6 O at 2.04–2.14 Å, 1 Nb at 2.90 Å
   O: 2 Nb at 1.79–2.29 Å, 0 to 1 Mg at 1.98–2.22 Å, 0 to 1 V at 2.04–2.14 Å
c) P1, 217.1 Å³ per formula unit, relative energy 13 meV/atom
   Mg: 6 O at 2.02–2.13 Å
   Nb: 6 O at 1.85–2.16 Å, 0 to 1 V at 2.89 Å
   V: 6 O at 2.08 Å, 1 Nb at 2.89 Å
   O: 2 Nb at 1.85–2.16 Å, 0 to 1 V at 2.08 Å, 0 to 1 Mg at 2.02–2.13 Å